Crystal structures (computed, machine-learned potential, ±3 kJ/mol per atom)

### LuMnO3
Space group Pnma (No. 62), 20 atoms in the conventional cell
Cell: a = 5.772 Å, b = 7.262 Å, c = 5.180 Å
Lu ×4 at 0.9129 0.2500 0.0191; neighbours 8 O at 2.19–2.54 Å
Mn ×4 at 0.0000 0.0000 0.5000; neighbours 6 O at 1.90–2.20 Å
O ×8 at 0.3300 0.9422 0.6967; neighbours 2 Mn at 1.90–2.20 Å, 3 Lu at 2.24–2.54 Å
O ×4 at 0.4558 0.7500 0.1227; neighbours 2 Mn at 1.94 Å, 2 Lu at 2.19–2.25 Å
Volume 54.3 Å³ per formula unit, formation energy -1468 kJ/mol

### Ca4N4S
Space group P-1 (No. 2), 18 atoms in the conventional cell
Cell: a = 6.167 Å, b = 6.180 Å, c = 8.488 Å, α = 70.11 °, β = 82.85 °, γ = 74.04 °
Ca ×2 at 0.4016 0.1745 0.8436; neighbours 6 N at 2.22–3.16 Å
Ca ×2 at 0.8086 0.3087 0.9994; neighbours 4 N at 2.37–2.60 Å
Ca ×2 at 0.5101 0.2880 0.4196; neighbours 5 N at 2.34–2.70 Å
Ca ×2 at 0.0141 0.7662 0.4249; neighbours 5 N at 2.34–2.73 Å
S ×2 at 0.2131 0.1856 0.1992; neighbours 3 N at 1.59–1.65 Å
N ×2 at 0.2465 0.0555 0.3944; neighbours 1 S at 1.59 Å, 5 Ca at 2.39–3.16 Å
N ×2 at 0.1768 0.9934 0.1170; neighbours 1 S at 1.64 Å, 5 Ca at 2.37–2.73 Å
N ×2 at 0.4465 0.2658 0.1174; neighbours 1 S at 1.65 Å, 5 Ca at 2.38–2.70 Å
N ×2 at 0.2552 0.4402 0.6074; neighbours 5 Ca at 2.22–2.44 Å
Volume 146.2 Å³ per formula unit, formation energy -651 kJ/mol

### Li2V3TeO8
Space group P1 (No. 1), 28 atoms in the conventional cell
Cell: a = 5.790 Å, b = 5.914 Å, c = 10.121 Å, α = 89.60 °, β = 89.77 °, γ = 60.86 °
Li ×1 at 0.6711 0.6752 0.1039; neighbours 4 O at 1.94–2.15 Å
Li ×1 at 0.0012 0.9906 0.0077; neighbours 4 O at 1.84–2.04 Å
Li ×1 at 0.9949 0.0074 0.5124; neighbours 4 O at 1.83–1.96 Å
Li ×1 at 0.3332 0.3316 0.5958; neighbours 4 O at 1.95–2.05 Å
V ×1 at 0.8312 0.8198 0.7774; neighbours 6 O at 1.90–2.13 Å, 2 V at 2.80–2.82 Å
V ×1 at 0.8223 0.3506 0.7798; neighbours 6 O at 1.93–2.09 Å, 2 V at 2.80 Å
V ×1 at 0.3450 0.8186 0.7774; neighbours 6 O at 1.90–2.16 Å, 2 V at 2.80–2.82 Å
V ×1 at 0.6559 0.1908 0.2776; neighbours 6 O at 1.75–2.14 Å, 2 V at 2.84 Å
V ×1 at 0.1653 0.6608 0.2891; neighbours 6 O at 1.94–2.10 Å, 2 V at 2.83–2.85 Å
V ×1 at 0.1712 0.1791 0.2838; neighbours 6 O at 1.86–2.11 Å, 2 V at 2.83 Å
Te ×1 at 0.6540 0.6921 0.5022; neighbours 6 O at 1.95–2.44 Å
Te ×1 at 0.3307 0.3307 0.9878; neighbours 3 O at 1.94–1.96 Å
O ×1 at 0.8224 0.8588 0.4049; neighbours 1 Te at 1.95 Å, 1 Li at 1.96 Å, 2 V at 2.10–2.14 Å
O ×1 at 0.9822 0.5114 0.6752; neighbours 2 V at 1.90–1.93 Å, 1 Li at 1.95 Å, 1 Te at 2.42 Å
O ×1 at 0.6565 0.6802 0.8919; neighbours 3 V at 1.96–2.05 Å, 1 Li at 2.15 Å
O ×1 at 0.9992 0.0005 0.6931; neighbours 1 Li at 1.83 Å, 3 V at 1.95–2.01 Å
O ×1 at 0.0017 0.9923 0.1891; neighbours 1 Li at 1.84 Å, 3 V at 1.98–2.04 Å
O ×1 at 0.8726 0.2778 0.3879; neighbours 2 V at 1.86–1.93 Å, 1 Li at 1.88 Å, 1 Te at 2.44 Å
O ×1 at 0.5192 0.9585 0.6419; neighbours 1 Te at 1.98 Å, 1 Li at 1.98 Å, 2 V at 2.09 Å
O ×1 at 0.5037 0.5110 0.6752; neighbours 2 V at 1.90–1.93 Å, 1 Li at 1.95 Å, 1 Te at 2.42 Å
O ×1 at 0.6690 0.1618 0.8939; neighbours 1 Te at 1.96 Å, 1 Li at 2.04 Å, 2 V at 2.07–2.13 Å
O ×1 at 0.3189 0.8476 0.4060; neighbours 1 Te at 1.95 Å, 1 Li at 1.96 Å, 2 V at 2.10 Å
O ×1 at 0.5149 0.4745 0.1823; neighbours 2 V at 1.75–2.08 Å, 1 Li at 1.97 Å
O ×1 at 0.4829 0.0196 0.1840; neighbours 2 V at 1.87–1.98 Å, 1 Li at 1.96 Å
O ×1 at 0.3352 0.3389 0.3930; neighbours 3 V at 1.96–2.00 Å, 1 Li at 2.05 Å
O ×1 at 0.1618 0.6681 0.9015; neighbours 1 Te at 1.94 Å, 1 Li at 1.99 Å, 2 V at 2.09 Å
O ×1 at 0.0221 0.4879 0.1810; neighbours 2 V at 1.90–1.94 Å, 1 Li at 1.94 Å
O ×1 at 0.1616 0.1641 0.8962; neighbours 1 Te at 1.94 Å, 1 Li at 2.02 Å, 2 V at 2.09–2.16 Å
Volume 151.3 Å³ per formula unit, formation energy -2960 kJ/mol

### Sr2CaMoO6
Space group C2/m (No. 12), 20 atoms in the conventional cell
Cell: a = 9.902 Å, b = 5.749 Å, c = 5.830 Å, β = 124.78 °
Sr ×4 at 0.2528 0.5000 0.2656; neighbours 12 O at 2.49–3.36 Å
Ca ×2 at 0.0000 0.0000 0.0000; neighbours 6 O at 2.26–2.29 Å
Mo ×2 at 0.0000 0.5000 0.5000; neighbours 6 O at 1.91 Å
O ×8 at 0.0504 0.2671 0.3248; neighbours 1 Mo at 1.91 Å, 1 Ca at 2.26 Å, 4 Sr at 2.56–3.30 Å
O ×4 at 0.7754 0.5000 0.1862; neighbours 1 Mo at 1.91 Å, 1 Ca at 2.29 Å, 4 Sr at 2.49–3.36 Å
Volume 136.3 Å³ per formula unit, formation energy -2817 kJ/mol

### MgYTiS4
Space group Imma (No. 74), 28 atoms in the conventional cell
Cell: a = 7.467 Å, b = 7.688 Å, c = 10.716 Å
Y ×4 at 0.5000 0.0000 0.5000; neighbours 6 S at 2.68–2.71 Å
Mg ×4 at 0.0000 0.2500 0.6270; neighbours 4 S at 2.42–2.47 Å
Ti ×4 at 0.7500 0.7500 0.7500; neighbours 6 S at 2.50–2.55 Å
S ×8 at 0.0000 0.9759 0.7477; neighbours 1 Mg at 2.47 Å, 2 Ti at 2.55 Å, 1 Y at 2.71 Å
S ×8 at 0.2507 0.7500 0.5165; neighbours 1 Mg at 2.42 Å, 1 Ti at 2.50 Å, 2 Y at 2.68 Å
Volume 153.8 Å³ per formula unit, formation energy -1250 kJ/mol

### MoW3Te2Se4S2
Space group P3m1 (No. 156), 12 atoms in the conventional cell
Cell: a = 3.295 Å, c = 35.960 Å
Te ×1 at 0.3333 0.6667 0.4142; neighbours 3 Mo at 2.68 Å, 6 Te at 3.30 Å
Te ×1 at 0.3333 0.6667 0.5192; neighbours 3 Mo at 2.68 Å, 6 Te at 3.30 Å
Mo ×1 at 0.0000 0.0000 0.4667; neighbours 6 Te at 2.68 Å, 6 Mo at 3.30 Å
W ×1 at 0.0000 0.0000 0.1022; neighbours 6 S at 2.44 Å
W ×1 at 0.3333 0.6667 0.2766; neighbours 6 Se at 2.53 Å
W ×1 at 0.3333 0.6667 0.6574; neighbours 6 Se at 2.53 Å
Se ×1 at 0.0000 0.0000 0.3229; neighbours 3 W at 2.53 Å
Se ×1 at 0.0000 0.0000 0.7037; neighbours 3 W at 2.53 Å
Se ×1 at 0.0000 0.0000 0.2303; neighbours 3 W at 2.53 Å
Se ×1 at 0.0000 0.0000 0.6110; neighbours 3 W at 2.53 Å
S ×1 at 0.3333 0.6667 0.0599; neighbours 3 W at 2.44 Å
S ×1 at 0.3333 0.6667 0.1446; neighbours 3 W at 2.44 Å
Volume 338.2 Å³ per formula unit, formation energy -653 kJ/mol

### FePO4
Space group P2_1/c (No. 14), 24 atoms in the conventional cell
Cell: a = 5.515 Å, b = 7.417 Å, c = 9.230 Å, β = 120.21 °
Fe ×4 at 0.8285 0.3089 0.9401; neighbours 5 O at 1.86–2.13 Å
P ×4 at 0.1846 0.4575 0.7710; neighbours 4 O at 1.51–1.57 Å
O ×4 at 0.0170 0.8618 0.8899; neighbours 1 P at 1.51 Å, 1 Fe at 1.86 Å
O ×4 at 0.4520 0.3490 0.8712; neighbours 1 P at 1.52 Å, 1 Fe at 1.86 Å
O ×4 at 0.2470 0.6467 0.7372; neighbours 1 P at 1.51 Å, 1 Fe at 1.90 Å
O ×4 at 0.9538 0.9762 0.6169; neighbours 1 P at 1.57 Å, 2 Fe at 1.97–2.13 Å
Volume 81.6 Å³ per formula unit, formation energy -1271 kJ/mol

### HgTeO3
Space group P-1 (No. 2), 20 atoms in the conventional cell
Cell: a = 6.119 Å, b = 7.322 Å, c = 7.434 Å, α = 92.87 °, β = 114.12 °, γ = 92.98 °
Hg ×2 at 0.0487 0.7198 0.8449; neighbours 5 O at 2.16–2.44 Å
Hg ×2 at 0.5610 0.9422 0.7666; neighbours 6 O at 2.08–2.74 Å
Te ×2 at 0.4787 0.5216 0.2443; neighbours 3 O at 1.87–1.91 Å
Te ×2 at 0.0025 0.8414 0.3219; neighbours 3 O at 1.88–1.95 Å
O ×2 at 0.7452 0.5479 0.0144; neighbours 1 Te at 1.87 Å, 1 Hg at 2.43 Å
O ×2 at 0.7292 0.5595 0.6415; neighbours 1 Te at 1.88 Å, 1 Hg at 2.16 Å
O ×2 at 0.3517 0.6958 0.7129; neighbours 1 Te at 1.91 Å, 2 Hg at 2.08–2.44 Å
O ×2 at 0.2168 0.8152 0.1888; neighbours 1 Te at 1.95 Å, 2 Hg at 2.11–2.38 Å
O ×2 at 0.2082 0.0147 0.8652; neighbours 1 Te at 1.88 Å, 3 Hg at 2.30–2.62 Å
O ×2 at 0.2049 0.0430 0.4780; neighbours 1 Te at 1.88 Å, 2 Hg at 2.53–2.74 Å
Volume 75.7 Å³ per formula unit, formation energy -437 kJ/mol


Crystal structures (±6 kJ/mol per atom)

Be13Th
Space group Fm-3c (No. 226), 112 atoms in the conventional cell
Cell: a = 10.305 Å
Th ×8 at 0.2500 0.2500 0.7500; neighbours 24 Be at 3.04 Å
Be ×8 at 0.0000 0.0000 0.0000; neighbours 12 Be at 2.15 Å
Be ×96 at 0.1753 0.8870 0.0000; neighbours 10 Be at 2.15–2.33 Å, 2 Th at 3.04 Å
Volume 136.8 Å³ per formula unit, formation energy -245 kJ/mol
Same arrangement of atoms: Be13Np, Be13Tm, LaCu13, BaCu13

Li9Co5Mn2O16
Space group Cm (No. 8), 64 atoms in the conventional cell
Cell: a = 20.594 Å, b = 2.814 Å, c = 9.767 Å, β = 113.57 °
Li ×2 at 0.3567 0.5000 0.0383; neighbours 6 O at 1.89–2.42 Å
Li ×2 at 0.1336 0.0000 0.9422; neighbours 6 O at 1.88–2.24 Å
Li ×2 at 0.3646 0.0000 0.8034; neighbours 6 O at 1.88–2.26 Å
Li ×2 at 0.3671 0.0000 0.3038; neighbours 6 O at 1.90–2.22 Å
Li ×2 at 0.1326 0.5000 0.1930; neighbours 6 O at 1.99–2.22 Å
Li ×2 at 0.3683 0.5000 0.5601; neighbours 6 O at 2.00–2.20 Å
Li ×2 at 0.1325 0.0000 0.4440; neighbours 6 O at 1.91–2.22 Å
Li ×2 at 0.1437 0.5000 0.7129; neighbours 6 O at 1.88–2.41 Å
Li ×2 at 0.2503 0.0000 0.8749; neighbours 6 O at 2.02–2.05 Å
Mn ×2 at 0.4984 0.5000 0.9993; neighbours 6 O at 1.91 Å, 2 Mn at 2.81 Å
Mn ×2 at 0.0013 0.0000 0.5016; neighbours 6 O at 1.91–1.94 Å, 2 Mn at 2.81 Å
Co ×2 at 0.0009 0.5000 0.7507; neighbours 6 O at 1.91–1.93 Å
Co ×2 at 0.2507 0.5000 0.6289; neighbours 6 O at 1.83–1.98 Å
Co ×2 at 0.2501 0.0000 0.3749; neighbours 6 O at 1.90 Å
Co ×2 at 0.4992 0.0000 0.2498; neighbours 6 O at 1.91 Å
Co ×2 at 0.2489 0.5000 0.1207; neighbours 6 O at 1.83–1.98 Å
O ×2 at 0.4443 0.0000 0.0370; neighbours 2 Mn at 1.92 Å, 1 Co at 1.93 Å, 3 Li at 2.21–2.29 Å
O ×2 at 0.1902 0.5000 0.9227; neighbours 1 Co at 1.83 Å, 5 Li at 1.88–2.05 Å
O ×2 at 0.4469 0.5000 0.7877; neighbours 1 Mn at 1.91 Å, 2 Co at 1.92 Å, 3 Li at 2.16–2.26 Å
O ×2 at 0.4466 0.5000 0.2910; neighbours 1 Mn at 1.91 Å, 2 Co at 1.91 Å, 3 Li at 2.20–2.42 Å
O ×2 at 0.1952 0.0000 0.1648; neighbours 3 Co at 1.91–1.94 Å, 3 Li at 2.00–2.03 Å
O ×2 at 0.4458 0.0000 0.5386; neighbours 1 Co at 1.92 Å, 2 Mn at 1.94 Å, 3 Li at 2.20–2.22 Å
O ×2 at 0.1952 0.5000 0.4098; neighbours 3 Co at 1.92–1.98 Å, 3 Li at 1.99–2.03 Å
O ×2 at 0.1938 0.0000 0.6512; neighbours 2 Co at 1.90 Å, 4 Li at 1.91–2.02 Å
O ×2 at 0.3058 0.0000 0.0983; neighbours 4 Li at 1.90–2.02 Å, 2 Co at 1.90 Å
O ×2 at 0.0537 0.5000 0.9646; neighbours 2 Mn at 1.92 Å, 1 Co at 1.93 Å, 3 Li at 2.17–2.24 Å
O ×2 at 0.3097 0.5000 0.8275; neighbours 1 Co at 1.83 Å, 5 Li at 1.88–2.03 Å
O ×2 at 0.3048 0.5000 0.3398; neighbours 3 Co at 1.92–1.98 Å, 3 Li at 2.02 Å
O ×2 at 0.0530 0.0000 0.2102; neighbours 1 Mn at 1.91 Å, 2 Co at 1.92 Å, 3 Li at 2.22 Å
O ×2 at 0.3046 0.0000 0.5849; neighbours 3 Co at 1.90–1.94 Å, 3 Li at 1.99 Å
O ×2 at 0.0551 0.5000 0.4611; neighbours 1 Co at 1.92 Å, 2 Mn at 1.93 Å, 3 Li at 2.18–2.41 Å
O ×2 at 0.0544 0.0000 0.7123; neighbours 1 Mn at 1.91 Å, 2 Co at 1.91 Å, 3 Li at 2.18–2.31 Å
Volume 259.4 Å³ per formula unit, formation energy -5674 kJ/mol

KMg6W
Space group P4/mmm (No. 123), 8 atoms in the conventional cell
Cell: a = 6.475 Å, c = 4.406 Å
K ×1 at 0.5000 0.5000 0.0000; neighbours 12 Mg at 3.24–3.40 Å, 2 K at 4.41 Å
Mg ×2 at 0.5000 0.0000 0.0000; neighbours 8 Mg at 3.19 Å, 2 K at 3.24 Å, 2 W at 3.24 Å
Mg ×4 at 0.2166 0.7834 0.5000; neighbours 6 Mg at 2.81–3.19 Å, 2 W at 2.96 Å, 2 K at 3.40 Å
W ×1 at 0.0000 0.0000 0.0000; neighbours 12 Mg at 2.96–3.24 Å
Volume 184.8 Å³ per formula unit, formation energy 342 kJ/mol
Same arrangement of atoms: SrMg6Hf

ZnV2P2O8
Space group C2/c (No. 15), 104 atoms in the conventional cell
Cell: a = 16.020 Å, b = 4.688 Å, c = 17.211 Å, β = 116.50 °
V ×8 at 0.9110 0.2846 0.5385; neighbours 6 O at 2.04–2.40 Å
V ×4 at 0.7500 0.7500 0.5000; neighbours 6 O at 2.04–2.39 Å
V ×4 at 0.0000 0.6685 0.2500; neighbours 6 O at 2.03–2.56 Å
Zn ×8 at 0.1682 0.3344 0.6654; neighbours 5 O at 2.05–2.20 Å
P ×8 at 0.2765 0.7895 0.6319; neighbours 4 O at 1.52 Å
P ×8 at 0.9775 0.7975 0.8791; neighbours 4 O at 1.50–1.56 Å
O ×8 at 0.7634 0.9064 0.3878; neighbours 1 P at 1.54 Å, 1 Zn at 2.05 Å, 1 V at 2.16 Å
O ×8 at 0.0757 0.6579 0.5756; neighbours 1 P at 1.54 Å, 1 V at 2.08 Å, 1 Zn at 2.20 Å
O ×8 at 0.0840 0.7774 0.9412; neighbours 1 P at 1.56 Å, 3 V at 2.33–2.40 Å
O ×8 at 0.7792 0.3916 0.4491; neighbours 1 P at 1.53 Å, 2 V at 2.04 Å
O ×8 at 0.9448 0.6513 0.7926; neighbours 1 P at 1.50 Å, 1 V at 2.04 Å
O ×8 at 0.9571 0.8760 0.3652; neighbours 1 P at 1.56 Å, 1 Zn at 2.08 Å, 2 V at 2.16–2.56 Å
O ×8 at 0.1237 0.7158 0.3571; neighbours 1 P at 1.52 Å, 2 V at 2.03–2.11 Å
O ×8 at 0.7689 0.8352 0.2109; neighbours 1 P at 1.53 Å, 2 Zn at 2.07–2.12 Å
Volume 144.6 Å³ per formula unit, formation energy -2947 kJ/mol